Relaxed crystal structure (computed, from a machine-learned potential, ±3 kJ/mol per atom)

HgN4Cl2O6
Space group P2_12_12_1 (No. 19), 52 atoms in the conventional cell
Cell: a = 6.544 Å, b = 10.542 Å, c = 15.605 Å
Hg ×4 at 0.2500 0.9694 0.1549
N ×4 at 0.7525 0.6590 0.1366
N ×4 at 0.2526 0.8359 0.4117
N ×4 at 0.7507 0.9636 0.2696
N ×4 at 0.7551 0.9488 0.0092
Cl ×4 at 0.2440 0.1792 0.1293
Cl ×4 at 0.2560 0.7598 0.1831
O ×4 at 0.7497 0.9602 0.1916
O ×4 at 0.5913 0.9662 0.3125
O ×4 at 0.4110 0.5345 0.6883
O ×4 at 0.5888 0.8939 0.0100
O ×4 at 0.4192 0.6057 0.9883
O ×4 at 0.7477 0.0673 0.0061
Volume 269.1 Å³ per formula unit, formation energy 858 kJ/mol